# Crystal structures (calculated, machine-learned potential, ±5 kJ/mol per atom)

RuSbAs
Space group P2/m (No. 10), 6 atoms in the conventional cell
Cell: a = 5.705 Å, b = 3.081 Å, c = 6.437 Å, β = 92.68 °
Sb ×2 at 0.6823 0.0000 0.1456; neighbours 3 Ru at 2.55–2.59 Å, 3 Sb at 2.73–3.08 Å
As ×2 at 0.1753 0.5000 0.3658; neighbours 3 Ru at 2.51–2.53 Å, 1 As at 2.70 Å
Ru ×1 at 0.0000 0.5000 0.0000; neighbours 2 As at 2.51 Å, 4 Sb at 2.59 Å, 2 Ru at 3.08 Å
Ru ×1 at 0.5000 0.0000 0.5000; neighbours 4 As at 2.53 Å, 2 Sb at 2.55 Å, 2 Ru at 3.08 Å
Volume 56.5 Å³ per formula unit, formation energy -88 kJ/mol

Sr2NdSbO6
Space group Fm-3m (No. 225), 40 atoms in the conventional cell
Cell: a = 8.422 Å
Sr ×8 at 0.2500 0.2500 0.2500; neighbours 12 O at 2.98 Å
Nd ×4 at 0.5000 0.5000 0.0000; neighbours 6 O at 2.25 Å
Sb ×4 at 0.0000 0.0000 0.5000; neighbours 6 O at 1.96 Å
O ×24 at 0.7673 0.0000 0.5000; neighbours 1 Sb at 1.96 Å, 1 Nd at 2.25 Å, 4 Sr at 2.98 Å
Volume 149.4 Å³ per formula unit, formation energy -2782 kJ/mol

SrMnSn
Space group P4/nmm (No. 129), 6 atoms in the conventional cell, origin choice 2
Cell: a = 4.653 Å, c = 7.701 Å
Sr ×2 at 0.7500 0.7500 0.3293; neighbours 5 Sn at 3.41–3.51 Å, 4 Mn at 3.44 Å, 8 Sr at 4.21–4.65 Å
Mn ×2 at 0.2500 0.7500 0.0000; neighbours 4 Sn at 2.85 Å, 4 Mn at 3.29 Å, 4 Sr at 3.44 Å
Sn ×2 at 0.7500 0.7500 0.7851; neighbours 4 Mn at 2.85 Å, 5 Sr at 3.41–3.51 Å
Volume 83.4 Å³ per formula unit, formation energy -143 kJ/mol

KP15
Space group P-1 (No. 2), 32 atoms in the conventional cell
Cell: a = 7.096 Å, b = 9.124 Å, c = 11.832 Å, α = 89.79 °, β = 78.35 °, γ = 72.13 °
K ×2 at 0.2158 0.7897 0.9976; neighbours 9 P at 3.27–3.77 Å, 1 K at 4.10 Å
P ×2 at 0.0232 0.5686 0.1782; neighbours 3 P at 2.18–2.22 Å, 1 K at 3.31 Å
P ×2 at 0.2838 0.1210 0.8207; neighbours 3 P at 2.19–2.23 Å, 2 K at 3.61–3.77 Å
P ×2 at 0.1072 0.2335 0.6937; neighbours 3 P at 2.20–2.29 Å
P ×2 at 0.3378 0.3091 0.5614; neighbours 3 P at 2.20–2.29 Å
P ×2 at 0.2121 0.4143 0.2816; neighbours 3 P at 2.18–2.24 Å
P ×2 at 0.0127 0.6563 0.5860; neighbours 3 P at 2.19–2.24 Å
P ×2 at 0.5165 0.7311 0.1846; neighbours 3 P at 2.22–2.29 Å, 1 K at 3.31 Å
P ×2 at 0.3117 0.0155 0.4152; neighbours 3 P at 2.19–2.24 Å
P ×2 at 0.3076 0.5416 0.6278; neighbours 3 P at 2.19–2.22 Å
P ×2 at 0.0245 0.1048 0.3533; neighbours 3 P at 2.15–2.22 Å
P ×2 at 0.7511 0.4942 0.1842; neighbours 3 P at 2.22–2.29 Å, 1 K at 3.29 Å
P ×2 at 0.6180 0.2315 0.6274; neighbours 3 P at 2.19–2.22 Å
P ×2 at 0.5329 0.0909 0.2840; neighbours 3 P at 2.19–2.24 Å, 1 K at 3.77 Å
P ×2 at 0.1138 0.0987 0.1679; neighbours 2 P at 2.14 Å, 2 K at 3.27 Å
P ×2 at 0.3449 0.2065 0.1598; neighbours 3 P at 2.14–2.23 Å, 1 K at 3.30 Å
Volume 356.4 Å³ per formula unit, formation energy -176 kJ/mol

* * *

# Crystal structure (±1.2 kcal/mol per atom)

### NdNi2Cd20
Space group Fd-3m (No. 227), 184 atoms in the conventional cell, origin choice 2
Cell: a = 15.446 Å
Nd ×8 at 0.8750 0.8750 0.3750; neighbours 16 Cd at 3.34–3.39 Å
Cd ×96 at 0.6755 0.8097 0.3097; neighbours 10 Cd at 2.85–3.29 Å, 1 Ni at 3.01 Å, 1 Nd at 3.39 Å
Cd ×48 at 0.8750 0.8750 0.7385; neighbours 2 Ni at 2.74 Å, 10 Cd at 2.91–3.05 Å
Cd ×16 at 0.0000 0.7500 0.2500; neighbours 12 Cd at 3.29 Å, 2 Nd at 3.34 Å
Ni ×16 at 0.0000 0.7500 0.7500; neighbours 12 Cd at 2.74–3.01 Å
Volume 460.6 Å³ per formula unit, formation energy -66 kcal/mol